## Lowest-energy products of mixtures of solids, 0 K (computed)

3 ThS2 + 4 Sc -> Th + 4 ScS + 2 ThS
Formation energies (kcal/mol): ThS2 -159.5; Sc 0.0; Th 0.0; ScS -96.2; ThS -93.8.
ΔE = 1×(0.0) + 4×(-96.2) + 2×(-93.8) − 3×(-159.5) − 4×(0.0) ≈ -94 ± 30 kcal/mol

2 As2O5 + 20 Rb -> 3 RbAs + 8 Rb2O + RbAsO2
Formation energies (kcal/mol): As2O5 -218.1; Rb 0.0; RbAs -23.6; Rb2O -77.4; RbAsO2 -160.0.
ΔE = 3×(-23.6) + 8×(-77.4) + 1×(-160.0) − 2×(-218.1) − 20×(0.0) ≈ -414 ± 15 kcal/mol

YbBr3 + Hg: no products of lower energy found

CdI2 + ScI3: no products of lower energy found

SbBr3 + FeBr2: no products of lower energy found

4 Bi2Te3 + 3 NiTe -> Bi8Te9 + 3 NiTe2
Formation energies (kcal/mol): Bi2Te3 -19.9; NiTe -13.1; Bi8Te9 -63.1; NiTe2 -20.4.
ΔE = 1×(-63.1) + 3×(-20.4) − 4×(-19.9) − 3×(-13.1) ≈ -5 ± 18 kcal/mol

BeI2 + BiI3: no products of lower energy found

CeCl3 + Pb: no products of lower energy found

* * *

ThS2 + Y2S3: no products of lower energy found
PuSe2 + 2 Na ⟶ Na2Se + PuSe   -2.57 ± 0.19 eV
3 OsSe2 + 4 Dy ⟶ 3 Os + 2 Dy2Se3   -19.01 ± 0.5 eV
6 MnO + RuO2 ⟶ Ru + 2 Mn3O4   -1.66 ± 0.3 eV
CaF2 + CdF2: no products of lower energy found
PmI3 + YI3: no products of lower energy found
18 Tl2O + 18 PtO2 ⟶ 11 Tl2O3 + 4 Pt3Tl2 + 3 Tl2Pt2O7   -16.31 ± 0.7 eV
2 In2Te3 + 3 Hf ⟶ 4 In + 3 HfTe2   -4.98 ± 0.5 eV

* * *

## Bond lengths by coordination number

bond,neighbours,"average length, median (Å)","average length, middle 80% (Å)",crystals,example
Th–Se,8,3.01,2.97–3.04,12,FeTh2Se5
U–Se,8,2.97,2.91–3.05,44,CoU8Se17
Np–Se,8,2.95,2.90–3.06,7,KNp2Se6
Pu–Se,8,3.04,2.95–3.20,4,Pu2Se3